Lowest-energy products of mixtures of solids, 0 K (calculated)

Eu2O3 + 2 Tm ⟶ 2 Eu + Tm2O3   −234 ± 13 kJ/mol
3 TiF4 + 4 Ho ⟶ 3 Ti + 4 HoF3   −1796 ± 40 kJ/mol
Sm2O3 + Eu2O3: no products of lower energy found
CdS + Ba ⟶ Cd + BaS   −319 ± 10 kJ/mol
2 GeS + Rb2S ⟶ Ge + Rb2GeS3   −191 ± 20 kJ/mol
EuBr2 + Al: no products of lower energy found

Eu2O3 + Pt: no products of lower energy found
Tb2S3 + In: no products of lower energy found
Gd2Te3 + CdTe: no products of lower energy found
AcBr3 + Tm: no products of lower energy found
PbS + WS2: no products of lower energy found
Hg2F2 + Eu -> 2 Hg + EuF2   −7.43 ± 0.1 eV
3 MnO2 + 2 U -> Mn + 2 MnO + 2 UO2   −14.28 ± 0.2 eV
12 AsF5 + 15 Ti -> 7 As + 5 AsF3 + 15 TiF3   −101.85 ± 0.8 eV

Eu2TO4 (I4/mmm), T = Ti, V, Co and Ni (±3 kJ/mol per atom)

| compound | a (Å) | c (Å) | volume per formula unit (Å³) | T–O distance (Å) | energy of formation (kJ/mol) |
| --- | --- | --- | --- | --- | --- |
| Eu2TiO4 | 3.868 | 12.425 | 92.9 | 1.93 | -2294 |
| Eu2VO4 | 3.787 | 12.392 | 88.9 | 1.89 | -2089 |
| Eu2CoO4 | 3.728 | 12.191 | 84.7 | 1.86 | -1814 |
| Eu2NiO4 | 3.757 | 12.016 | 84.8 | 1.88 | -1824 |

Crystal structures (±0.03 eV/atom)

Eu3WO6
Space group Fm-3m (No. 225), 40 atoms in the conventional cell
Cell: a = 8.333 Å
Eu ×8; neighbours 12 O at 2.95 Å
Eu ×4; neighbours 6 O at 2.23 Å
W ×4; neighbours 6 O at 1.94 Å
O ×24; neighbours 1 W at 1.94 Å, 5 Eu at 2.23–2.95 Å
Volume 144.6 Å³ per formula unit, formation energy −2.906 eV/atom
Same arrangement of atoms: K3TaBr6, K3ScCl6, Cs3ErCl6, Rb3RhF6

---

Eu2ZrWO6
Space group Fm-3m (No. 225), 40 atoms in the conventional cell
Cell: a = 8.095 Å
Eu ×8; neighbours 12 O at 2.86 Å
Zr ×4; neighbours 6 O at 2.07 Å
W ×4; neighbours 6 O at 1.98 Å
O ×24; neighbours 1 W at 1.98 Å, 1 Zr at 2.07 Å, 4 Eu at 2.86 Å
Volume 132.6 Å³ per formula unit, formation energy −3.062 eV/atom
Same arrangement of atoms: Rb2TlScI6, K2AgYF6, Rb2LiTlBr6, Rb2LiTlF6

---

Eu2Y2O5
Space group Pnnm (No. 58), 18 atoms in the conventional cell
Cell: a = 5.998 Å, b = 14.017 Å, c = 3.481 Å
Eu ×4; neighbours 5 O at 2.36–2.45 Å
Y ×4; neighbours 6 O at 2.22–2.76 Å
O ×4; neighbours 2 Y at 2.23 Å, 2 Eu at 2.36–2.42 Å
O ×4; neighbours 3 Y at 2.22–2.34 Å, 1 Eu at 2.45 Å
O ×2; neighbours 4 Eu at 2.43 Å, 2 Y at 2.76 Å
Volume 146.3 Å³ per formula unit, formation energy −3.468 eV/atom

---

EuZrO3
Space group Pm-3m (No. 221), 5 atoms in the conventional cell
Cell: a = 4.124 Å
Eu ×1; neighbours 12 O at 2.92 Å
Zr ×1; neighbours 6 O at 2.06 Å
O ×3; neighbours 2 Zr at 2.06 Å, 4 Eu at 2.92 Å
Volume 70.1 Å³ per formula unit, formation energy −3.601 eV/atom
Same arrangement of atoms: KDyO3, CeTaO3, KAuCl3, CuEuO3

---

EuZrO3
Space group Pnma (No. 62), 20 atoms in the conventional cell
Cell: a = 5.807 Å, b = 8.154 Å, c = 5.758 Å
Eu ×4; neighbours 10 O at 2.49–3.30 Å
Zr ×4; neighbours 6 O at 2.09 Å
O ×8; neighbours 2 Zr at 2.09 Å, 3 Eu at 2.52–2.90 Å
O ×4; neighbours 2 Zr at 2.09 Å, 4 Eu at 2.49–3.30 Å
Volume 68.2 Å³ per formula unit, formation energy −3.660 eV/atom

---

Eu2ZrO4
Space group I4/mmm (No. 139), 14 atoms in the conventional cell
Cell: a = 4.098 Å, c = 12.642 Å
Eu ×4; neighbours 9 O at 2.37–2.91 Å
Zr ×2; neighbours 6 O at 2.05–2.10 Å
O ×4; neighbours 1 Zr at 2.10 Å, 5 Eu at 2.37–2.91 Å
O ×4; neighbours 2 Zr at 2.05 Å, 4 Eu at 2.77 Å
Volume 106.2 Å³ per formula unit, formation energy −3.452 eV/atom
Same arrangement of atoms: Cs2CaCl4, Sr2RhO4, Eu2TiO4, Sr2FeO4

Bond lengths by coordination number

bond  neighbours  average length, median (Å)  average length, middle 80% (Å)  crystals  example
Eu–O  5           2.45                        2.24–2.51                       4         BaMgEuFe2O5
Eu–O  6           2.32                        2.24–2.50                       160       BaSrEuWO6
Eu–O  7           2.38                        2.36–2.58                       54        Eu3NbO7
Eu–O  8           2.43                        2.39–2.67                       201       Na2Eu2B2O7
Eu–O  9           2.52                        2.43–2.70                       29        BeNdEu2O5
Eu–O  10          2.65                        2.52–2.84                       5         EuN3O9
Eu–O  12          2.83                        2.75–2.94                       382       EuTiO3

Crystal structures (±3 kJ/mol per atom)

### Eu2VO4
Space group I4/mmm (No. 139), 14 atoms in the conventional cell
Cell: a = 3.787 Å, c = 12.392 Å
Eu ×4 at 0.0000 0.0000 0.6445
V ×2 at 0.5000 0.5000 0.5000
O ×4 at 0.0000 0.0000 0.8353
O ×4 at 0.5000 0.0000 0.5000
Volume 88.9 Å³ per formula unit, formation energy -2089 kJ/mol
Same arrangement of atoms: Rb2CoF4, Cs2MnCl4, K2NiF4, Rb2MnBr4

### EuVO4
Space group I4_1/a (No. 88), 24 atoms in the conventional cell, origin choice 2
Cell: a = 5.067 Å, c = 11.391 Å
Eu ×4 at 0.5000 0.7500 0.1250
V ×4 at 0.0000 0.2500 0.1250
O ×16 at 0.7476 0.6107 0.9551
Volume 73.1 Å³ per formula unit, formation energy -1742 kJ/mol
Same arrangement of atoms: LiAlH4, CaMoO4, BaMoO4, KTlCl4

### Eu2WO6
Space group C2/c (No. 15), 72 atoms in the conventional cell
Cell: a = 16.390 Å, b = 11.142 Å, c = 5.417 Å, β = 107.57 °
Eu ×4 at 0.0000 0.3673 0.2500
Eu ×4 at 0.0000 0.8908 0.2500
Eu ×8 at 0.6717 0.6160 0.3862
W ×8 at 0.8465 0.6462 0.0635
O ×8 at 0.0763 0.2381 0.0805
O ×8 at 0.8958 0.7210 0.3724
O ×8 at 0.7677 0.5511 0.1394
O ×8 at 0.2312 0.2935 0.2318
O ×8 at 0.9197 0.5348 0.0157
O ×8 at 0.5919 0.5149 0.5782
Volume 117.9 Å³ per formula unit, formation energy -2653 kJ/mol

### Eu2W2O5
Space group P4/mmm (No. 123), 9 atoms in the conventional cell
Cell: a = 3.997 Å, c = 7.047 Å
Eu ×1 at 0.5000 0.5000 0.0000
Eu ×1 at 0.5000 0.5000 0.5000
W ×2 at 0.0000 0.0000 0.1877
O ×4 at 0.0000 0.5000 0.2200
O ×1 at 0.0000 0.0000 0.5000
Volume 112.6 Å³ per formula unit, formation energy -2004 kJ/mol